## Crystal structures (calculated, machine-learned potential, ±1.2 kcal/mol per atom)

Rb3BS3
Space group P2_1/c (No. 14), 28 atoms in the conventional cell
Cell: a = 10.196 Å, b = 6.325 Å, c = 12.961 Å, β = 104.24 °
Rb ×4 at 0.2473 0.1441 0.0077
Rb ×4 at 0.4686 0.7809 0.6414
Rb ×4 at 0.0968 0.9359 0.6980
B ×4 at 0.2668 0.6166 0.8719
S ×4 at 0.2153 0.4229 0.7638
S ×4 at 0.4148 0.7859 0.8798
S ×4 at 0.1651 0.8525 0.4691
Volume 202.6 Å³ per formula unit, formation energy −199 kcal/mol

---

RbBS2
Space group R-3c (No. 167), 72 atoms in the conventional cell
Cell: a = 15.861 Å, c = 8.678 Å
Rb ×18 at 0.7808 0.6667 0.4167
B ×18 at 0.4465 0.6667 0.4167
S ×18 at 0.8824 0.8824 0.2500
S ×18 at 0.2248 0.2248 0.2500
Volume 105.0 Å³ per formula unit, formation energy −95 kcal/mol
Same arrangement of atoms: SmBN2, RbBO2, EuBN2, KBO2

---

Rb4B9S9
Space group P-1 (No. 2), 44 atoms in the conventional cell
Cell: a = 9.958 Å, b = 10.001 Å, c = 10.530 Å, α = 91.32 °, β = 104.83 °, γ = 108.96 °
Rb ×2 at 0.8191 0.3805 0.7508
Rb ×2 at 0.7528 0.6205 0.4712
Rb ×2 at 0.6133 0.3742 0.1306
Rb ×2 at 0.6465 0.0071 0.3753
B ×2 at 0.9236 0.2614 0.2570
B ×2 at 0.3346 0.2384 0.8544
B ×2 at 0.3672 0.1833 0.3164
B ×2 at 0.9907 0.0408 0.1508
B ×2 at 0.0620 0.1387 0.9148
B ×2 at 0.1696 0.0329 0.9815
B ×2 at 0.1288 0.9739 0.1294
B ×2 at 0.1329 0.1454 0.0884
B ×2 at 0.9496 0.1442 0.0216
S ×2 at 0.0248 0.8939 0.6900
S ×2 at 0.4797 0.7376 0.5447
S ×2 at 0.5188 0.6562 0.2040
S ×2 at 0.1009 0.6252 0.6283
S ×2 at 0.1610 0.2793 0.8265
S ×2 at 0.3511 0.0873 0.9460
S ×2 at 0.2828 0.9861 0.2784
S ×2 at 0.2855 0.2914 0.2026
S ×2 at 0.9047 0.2963 0.0813
Volume 476.1 Å³ per formula unit, formation energy −449 kcal/mol

---

Rb2B2Se7
Space group C2/c (No. 15), 44 atoms in the conventional cell
Cell: a = 15.696 Å, b = 7.210 Å, c = 12.316 Å, β = 121.24 °
Rb ×8 at 0.8970 0.2311 0.4802
B ×8 at 0.8840 0.7269 0.6505
Se ×8 at 0.3683 0.7933 0.9757
Se ×8 at 0.7721 0.3874 0.1658
Se ×8 at 0.9184 0.0152 0.2321
Se ×4 at 0.0000 0.4562 0.2500
Volume 298.0 Å³ per formula unit, formation energy −163 kcal/mol

---

RbBSe3
Space group P2_1/c (No. 14), 20 atoms in the conventional cell
Cell: a = 7.179 Å, b = 12.231 Å, c = 6.164 Å, β = 105.15 °
Rb ×4 at 0.7420 0.0758 0.7954
B ×4 at 0.2989 0.2301 0.8150
Se ×4 at 0.0544 0.1800 0.3188
Se ×4 at 0.1980 0.4129 0.1554
Se ×4 at 0.4626 0.1928 0.1306
Volume 130.6 Å³ per formula unit, formation energy −80 kcal/mol

---

ReB2
Space group P6_3/mmc (No. 194), 6 atoms in the conventional cell
Cell: a = 2.893 Å, c = 7.463 Å
Re ×2 at 0.6667 0.3333 0.7500
B ×4 at 0.6667 0.3333 0.4522
Volume 27.1 Å³ per formula unit, formation energy −27 kcal/mol
Same arrangement of atoms: TcB2